# Relaxed crystal structures (calculated, from a machine-learned potential, ±0.07 eV per atom)

### La2CuGe
Space group Fm-3m (No. 225), 16 atoms in the conventional cell
Cell: a = 7.370 Å
La ×8 at 0.7500 0.7500 0.7500; neighbours 4 Cu at 3.19 Å, 4 Ge at 3.19 Å, 6 La at 3.69 Å
Cu ×4 at 0.5000 0.0000 0.0000; neighbours 8 La at 3.19 Å
Ge ×4 at 0.0000 0.0000 0.0000; neighbours 8 La at 3.19 Å
Volume 100.1 Å³ per formula unit, formation energy -1.99 eV per formula unit

### PuFe2Si2
Space group I4/mmm (No. 139), 10 atoms in the conventional cell
Cell: a = 3.947 Å, c = 9.590 Å
Pu ×2 at 0.0000 0.0000 0.0000; neighbours 10 Si at 3.06–3.55 Å, 8 Fe at 3.11 Å, 4 Pu at 3.95 Å
Fe ×4 at 0.0000 0.5000 0.2500; neighbours 4 Si at 2.28 Å, 4 Fe at 2.79 Å, 4 Pu at 3.11 Å
Si ×4 at 0.0000 0.0000 0.3700; neighbours 4 Fe at 2.28 Å, 1 Si at 2.49 Å, 5 Pu at 3.06–3.55 Å
Volume 74.7 Å³ per formula unit, formation energy -2.75 eV per formula unit

### Na2ZrSi2O8
Space group Cc (No. 9), 52 atoms in the conventional cell
Cell: a = 5.511 Å, b = 9.155 Å, c = 12.849 Å, β = 90.12 °
Na ×4 at 0.5028 0.5207 0.7351; neighbours 6 O at 2.36–2.67 Å
Na ×4 at 0.5071 0.1618 0.6067; neighbours 8 O at 2.28–2.88 Å
Zr ×4 at 0.5024 0.4850 0.4854; neighbours 6 O at 2.04–2.14 Å
Si ×4 at 0.5022 0.8348 0.6231; neighbours 4 O at 1.60–1.66 Å
Si ×4 at 0.5018 0.8621 0.8631; neighbours 4 O at 1.61–1.65 Å
O ×4 at 0.2658 0.9347 0.6025; neighbours 1 Si at 1.61 Å, 1 Zr at 2.14 Å, 3 Na at 2.37–2.88 Å
O ×4 at 0.7422 0.9627 0.8756; neighbours 1 Si at 1.62 Å, 1 Zr at 2.07 Å, 1 Na at 2.37 Å
O ×4 at 0.4955 0.6819 0.5625; neighbours 1 Si at 1.60 Å, 1 Zr at 2.06 Å, 3 Na at 2.67–2.88 Å
O ×4 at 0.5028 0.7313 0.9464; neighbours 1 Si at 1.61 Å, 1 Zr at 2.04 Å, 1 Na at 2.28 Å
O ×4 at 0.7448 0.9288 0.6031; neighbours 1 Si at 1.61 Å, 1 Zr at 2.14 Å, 3 Na at 2.37–2.84 Å
O ×4 at 0.2604 0.9617 0.8756; neighbours 1 Si at 1.62 Å, 1 Zr at 2.06 Å, 1 Na at 2.36 Å
O ×4 at 0.5008 0.7851 0.7472; neighbours 2 Si at 1.65 Å, 1 Na at 2.43 Å
O ×4 at 0.5029 0.1811 0.8029; neighbours 1 Na at 2.53 Å
Volume 162.1 Å³ per formula unit, formation energy -34.81 eV per formula unit

### K2Ge2O3
Space group I2_13 (No. 199), 28 atoms in the conventional cell
Cell: a = 7.950 Å
K ×8 at 0.4953 0.5047 0.0047; neighbours 6 O at 2.78–2.89 Å
Ge ×8 at 0.2327 0.7673 0.2673; neighbours 3 O at 1.86 Å
O ×12 at 0.2554 0.0000 0.2500; neighbours 2 Ge at 1.86 Å, 4 K at 2.78–2.89 Å
Volume 125.6 Å³ per formula unit, formation energy -11.73 eV per formula unit

### Hg4Se4O9
Space group P2_1/c (No. 14), 68 atoms in the conventional cell
Cell: a = 9.581 Å, b = 10.161 Å, c = 14.633 Å, β = 127.30 °
Hg ×4 at 0.5275 0.7173 0.5696; neighbours 7 O at 2.22–2.69 Å
Hg ×4 at 0.0424 0.7108 0.2770; neighbours 4 O at 2.11–2.76 Å, 1 Se at 2.46 Å
Hg ×4 at 0.6689 0.4547 0.2103; neighbours 3 O at 2.25–2.51 Å, 1 Se at 2.52 Å
Hg ×4 at 0.3690 0.5909 0.2609; neighbours 5 O at 2.16–2.76 Å, 1 Se at 2.48 Å
Se ×4 at 0.7926 0.7585 0.3450; neighbours 3 O at 1.68–1.72 Å
Se ×4 at 0.2583 0.0258 1.0000; neighbours 3 O at 1.68–1.74 Å
Se ×4 at 0.1424 0.7338 0.6616; neighbours 3 Hg at 2.46–2.52 Å
Se ×4 at 0.7735 0.0017 0.5286; neighbours 3 O at 1.69–1.71 Å
O ×4 at 0.6235 0.9656 0.3871; neighbours 1 Se at 1.70 Å, 2 Hg at 2.25–2.55 Å
O ×4 at 0.3046 0.0762 0.4073; neighbours 1 Se at 1.71 Å, 2 Hg at 2.25–2.54 Å
O ×4 at 0.6004 0.8157 0.7351; neighbours 1 Se at 1.72 Å, 3 Hg at 2.30–2.64 Å
O ×4 at 0.7035 0.0637 0.0793; neighbours 1 Se at 1.68 Å, 2 Hg at 2.50–2.53 Å
O ×4 at 0.3574 0.3278 0.5202; neighbours 1 Se at 1.69 Å, 2 Hg at 2.22–2.76 Å
O ×4 at 0.1914 0.3758 0.2289; neighbours 1 Se at 1.68 Å, 3 Hg at 2.63–2.76 Å
O ×4 at 0.4156 0.5447 0.6334; neighbours 1 Se at 1.74 Å, 2 Hg at 2.16–2.51 Å
O ×4 at 0.9372 0.8567 0.8601; neighbours 1 Se at 1.72 Å, 1 Hg at 2.11 Å
O ×4 at 0.2652 0.6607 0.9602; neighbours 1 Se at 1.69 Å, 2 Hg at 2.35–2.55 Å
Volume 283.3 Å³ per formula unit, formation energy -12.44 eV per formula unit

### DyFe6Ga6
Space group Immm (No. 71), 26 atoms in the conventional cell
Cell: a = 5.018 Å, b = 8.480 Å, c = 8.635 Å
Dy ×2 at 0.0000 0.0000 0.5000; neighbours 8 Ga at 2.83–2.97 Å, 12 Fe at 3.24–3.28 Å
Ga ×4 at 0.5000 0.8343 0.0000; neighbours 6 Fe at 2.60–2.63 Å, 1 Ga at 2.81 Å, 1 Dy at 2.83 Å
Ga ×4 at 0.0000 0.0000 0.1555; neighbours 6 Fe at 2.56–2.60 Å, 3 Ga at 2.69–2.86 Å, 1 Dy at 2.97 Å
Ga ×4 at 0.5000 0.0000 0.6845; neighbours 6 Fe at 2.53–2.60 Å, 2 Ga at 2.86 Å, 2 Dy at 2.97 Å
Fe ×4 at 0.0000 0.2576 0.0000; neighbours 4 Fe at 2.50 Å, 6 Ga at 2.56–2.63 Å, 2 Dy at 3.24 Å
Fe ×8 at 0.2500 0.2500 0.2500; neighbours 4 Fe at 2.50 Å, 6 Ga at 2.53–2.60 Å, 2 Dy at 3.28 Å
Volume 183.7 Å³ per formula unit, formation energy -4.21 eV per formula unit

* * *

# Relaxed crystal structures (±0.03 eV/atom)

### Eu2SeO2
Space group P-3m1 (No. 164), 5 atoms in the conventional cell
Cell: a = 3.886 Å, c = 6.860 Å
Eu ×2 at 0.3333 0.6667 0.2888; neighbours 4 O at 2.31 Å, 3 Se at 2.99 Å
Se ×1 at 0.0000 0.0000 0.0000; neighbours 6 Eu at 2.99 Å
O ×2 at 0.3333 0.6667 0.6254; neighbours 4 Eu at 2.31 Å
Volume 89.7 Å³ per formula unit, formation energy -3.033 eV/atom

---

### Ba2Ti6O13
Space group C2/m (No. 12), 42 atoms in the conventional cell
Cell: a = 14.923 Å, b = 3.936 Å, c = 9.034 Å, β = 97.91 °
Ba ×4 at 0.4481 0.5000 0.2183; neighbours 11 O at 2.73–3.14 Å
Ti ×4 at 0.3315 0.0000 0.5541; neighbours 6 O at 1.77–2.21 Å
Ti ×4 at 0.2493 0.5000 0.7781; neighbours 6 O at 1.83–2.12 Å, 2 Ti at 2.85 Å
Ti ×4 at 0.3778 0.0000 0.8979; neighbours 6 O at 1.90–2.06 Å, 2 Ti at 2.85 Å
O ×2 at 0.0000 0.5000 0.0000; neighbours 2 Ti at 1.93 Å, 4 Ba at 2.96 Å
O ×4 at 0.0711 0.5000 0.3024; neighbours 2 Ti at 1.81–2.06 Å, 2 Ba at 2.73 Å
O ×4 at 0.1291 0.5000 0.6224; neighbours 2 Ti at 1.77–2.12 Å, 2 Ba at 2.78 Å
O ×4 at 0.1737 0.5000 0.9213; neighbours 2 Ti at 1.83–1.90 Å, 2 Ba at 2.85 Å
O ×4 at 0.3000 0.5000 0.5698; neighbours 4 Ti at 2.03–2.12 Å
O ×4 at 0.1240 0.0000 0.1122; neighbours 3 Ti at 1.97–2.01 Å, 2 Ba at 2.91–3.03 Å
O ×4 at 0.2409 0.5000 0.2481; neighbours 4 Ti at 1.99–2.21 Å, 1 Ba at 3.14 Å
Volume 262.8 Å³ per formula unit, formation energy -3.351 eV/atom

---

### Rb2Nb2Si2O11
Space group P4_322 (No. 95), 136 atoms in the conventional cell
Cell: a = 7.308 Å, c = 38.982 Å
Rb ×8 at 0.0095 0.5573 0.5743; neighbours 14 O at 2.72–3.76 Å
Rb ×4 at 0.0477 0.0477 0.6250; neighbours 12 O at 2.83–3.67 Å
Rb ×4 at 0.6226 0.5000 0.7500; neighbours 10 O at 2.92–3.42 Å
Nb ×8 at 0.2737 0.4990 0.6613; neighbours 6 O at 1.84–2.07 Å
Nb ×8 at 0.7666 0.4983 0.6563; neighbours 6 O at 1.83–2.07 Å
Si ×8 at 0.0016 0.7805 0.7088; neighbours 4 O at 1.61–1.63 Å
Si ×8 at 0.0023 0.2156 0.7088; neighbours 4 O at 1.61–1.63 Å
O ×8 at 0.8177 0.6928 0.6933; neighbours 1 Si at 1.61 Å, 1 Nb at 2.06 Å, 2 Rb at 2.98–3.08 Å
O ×8 at 0.1859 0.6934 0.6935; neighbours 1 Si at 1.61 Å, 1 Nb at 2.00 Å, 1 Rb at 3.63 Å
O ×8 at 0.9972 0.7591 0.7501; neighbours 2 Si at 1.61 Å, 1 Rb at 3.33 Å
O ×8 at 0.9986 0.9980 0.6995; neighbours 2 Si at 1.63 Å, 2 Rb at 2.95–3.36 Å
O ×8 at 0.8186 0.3021 0.6928; neighbours 1 Si at 1.61 Å, 1 Nb at 2.06 Å, 3 Rb at 2.94–3.64 Å
O ×8 at 0.1865 0.2984 0.6925; neighbours 1 Si at 1.61 Å, 1 Nb at 2.01 Å, 2 Rb at 3.36–3.50 Å
O ×8 at 0.6899 0.3156 0.6239; neighbours 2 Nb at 1.92–1.98 Å, 3 Rb at 3.16–3.51 Å
O ×8 at 0.5088 0.4975 0.6782; neighbours 2 Nb at 1.84–2.07 Å, 3 Rb at 2.92–3.76 Å
O ×4 at 0.3214 0.3214 0.6250; neighbours 2 Nb at 1.95 Å, 3 Rb at 2.83–3.47 Å
O ×8 at 0.0068 0.4946 0.6432; neighbours 2 Nb at 1.83–2.07 Å, 2 Rb at 2.72–3.36 Å
O ×4 at 0.6922 0.6922 0.6250; neighbours 2 Nb at 1.95 Å, 3 Rb at 3.20–3.67 Å
O ×8 at 0.4098 0.9173 0.7493; neighbours 1 O at 1.21 Å, 3 Rb at 3.14–3.42 Å
Volume 260.3 Å³ per formula unit, formation energy -2.748 eV/atom

---

### Ba3LuB3O9
Space group P6_3cm (No. 185), 96 atoms in the conventional cell
Cell: a = 9.347 Å, c = 17.375 Å
Ba ×6 at 0.6789 0.0000 0.3712; neighbours 9 O at 2.69–2.87 Å
Ba ×6 at 0.6551 0.0000 0.1292; neighbours 9 O at 2.65–2.90 Å
Ba ×4 at 0.6667 0.3333 0.7742; neighbours 9 O at 2.74–3.00 Å
Ba ×2 at 0.0000 0.0000 0.2207; neighbours 9 O at 2.75–2.91 Å
Lu ×4 at 0.6667 0.3333 0.4975; neighbours 6 O at 2.17–2.21 Å
Lu ×2 at 0.0000 0.0000 0.0031; neighbours 6 O at 2.19 Å
B ×6 at 0.6600 0.0000 0.9217; neighbours 3 O at 1.38 Å
B ×6 at 0.6672 0.0000 0.7495; neighbours 3 O at 1.38 Å
B ×6 at 0.6734 0.0000 0.5746; neighbours 3 O at 1.38 Å
O ×6 at 0.8070 0.0000 0.9315; neighbours 1 B at 1.38 Å, 1 Lu at 2.19 Å, 2 Ba at 2.82 Å
O ×12 at 0.1479 0.4869 0.4163; neighbours 1 B at 1.38 Å, 1 Lu at 2.21 Å, 3 Ba at 2.85–3.00 Å
O ×6 at 0.5192 0.0000 0.7492; neighbours 1 B at 1.38 Å, 4 Ba at 2.65–2.81 Å
O ×12 at 0.1480 0.3329 0.2500; neighbours 1 B at 1.38 Å, 4 Ba at 2.69–2.76 Å
O ×12 at 0.1473 0.4738 0.0700; neighbours 1 B at 1.38 Å, 1 Lu at 2.17 Å, 2 Ba at 2.85 Å
O ×6 at 0.8198 0.0000 0.5843; neighbours 1 B at 1.38 Å, 1 Lu at 2.20 Å, 3 Ba at 2.90 Å
Volume 219.1 Å³ per formula unit, formation energy -3.280 eV/atom

---

### Na14Zr4Sn4Si11SO48
Space group P1 (No. 1), 246 atoms in the conventional cell
Cell: a = 9.024 Å, b = 15.623 Å, c = 22.102 Å, α = 90.03 °, β = 90.12 °, γ = 90.03 °
Na: neighbours 6 to 8 O at 2.31–3.04 Å
Zr: neighbours 6 O at 1.97–2.34 Å
Si: neighbours 4 O at 1.60–1.64 Å
Sn: neighbours 6 O at 1.95–2.37 Å
S: neighbours 4 O at 1.46 Å
O: neighbours 0 to 1 S at 1.46 Å, 0 to 1 Zr at 1.97–2.34 Å, 0 to 3 Na at 2.31–3.04 Å, 0 to 1 Si at 1.60–1.64 Å, 0 to 1 Sn at 1.95–2.37 Å
Volume 1038.7 Å³ per formula unit, formation energy -2.767 eV/atom

---

### Fe4O13
Space group P1 (No. 1), 17 atoms in the conventional cell
Cell: a = 5.907 Å, b = 6.035 Å, c = 7.140 Å, α = 67.29 °, β = 71.76 °, γ = 62.42 °
Fe ×1 at 0.9382 0.5367 0.0526; neighbours 5 O at 1.76–2.00 Å
Fe ×1 at 0.0924 0.9105 0.3887; neighbours 5 O at 1.69–2.01 Å
Fe ×1 at 0.4723 0.5218 0.0379; neighbours 6 O at 1.75–2.52 Å
Fe ×1 at 0.6112 0.8786 0.4613; neighbours 6 O at 1.95–2.20 Å
O ×1 at 0.6564 0.6913 0.2637; neighbours 1 O at 1.43 Å, 2 Fe at 2.00–2.01 Å
O ×1 at 0.4202 0.7254 0.2194; neighbours 1 O at 1.43 Å, 2 Fe at 1.98–2.01 Å
O ×1 at 0.5276 0.3010 0.7815; neighbours 1 O at 1.21 Å, 1 Fe at 2.52 Å
O ×1 at 0.3386 0.2932 0.7569; neighbours 1 O at 1.21 Å
O ×1 at 0.1530 0.6911 0.9931; neighbours 2 Fe at 1.75–1.76 Å
O ×1 at 0.7705 0.1066 0.4450; neighbours 2 Fe at 1.73–1.95 Å
O ×1 at 0.8059 0.3292 0.0481; neighbours 2 Fe at 1.77 Å
O ×1 at 0.2709 0.8579 0.5573; neighbours 2 Fe at 1.69–1.96 Å
O ×1 at 0.9913 0.6680 0.4308; neighbours 2 Fe at 1.72–1.99 Å
O ×1 at 0.7907 0.7790 0.8279; neighbours 1 O at 1.39 Å, 1 Fe at 1.83 Å
O ×1 at 0.1663 0.2299 0.2184; neighbours 1 O at 1.42 Å, 2 Fe at 1.91–2.01 Å
O ×1 at 0.4034 0.2274 0.2309; neighbours 1 O at 1.42 Å, 2 Fe at 1.91–2.20 Å
O ×1 at 0.5910 0.7524 0.7863; neighbours 1 O at 1.39 Å, 2 Fe at 1.96–2.13 Å
Volume 205.3 Å³ per formula unit, formation energy -0.595 eV/atom